Crystal structures (calculated, ±0.7 kcal/mol per atom)

Na14Mg5Ti3Si6S6O48
Space group P1 (No. 1), 246 atoms in the conventional cell
Cell: a = 8.864 Å, b = 15.420 Å, c = 21.511 Å, α = 90.55 °, β = 90.19 °, γ = 90.17 °
Na: neighbours 5 to 9 O at 2.18–3.05 Å
Mg: neighbours 6 O at 1.90–2.57 Å
Ti: neighbours 6 O at 1.74–2.60 Å
Si: neighbours 4 O at 1.56–1.75 Å
S: neighbours 4 O at 1.44–1.51 Å
O: neighbours 0 to 1 Si at 1.56–1.75 Å, 0 to 1 Mg at 1.90–2.57 Å, 0 to 3 Na at 2.18–3.05 Å, 0 to 1 S at 1.44–1.51 Å, 0 to 1 Ti at 1.74–2.60 Å
Volume 980.0 Å³ per formula unit, formation energy -4726 kcal/mol

---

Na2MgTiSiS2O12
Space group Cc (No. 9), 228 atoms in the conventional cell
Cell: a = 15.054 Å, b = 8.694 Å, c = 21.631 Å, β = 90.94 °
Na ×4 at 0.3161 0.3101 0.2407; neighbours 7 O at 2.23–2.68 Å
Na ×4 at 0.4827 0.8457 0.5847; neighbours 8 O at 2.25–2.84 Å
Na ×4 at 0.5151 0.8209 0.9105; neighbours 7 O at 2.26–2.70 Å
Na ×4 at 0.4982 0.5136 0.4979; neighbours 6 O at 2.24–2.52 Å
Na ×4 at 0.6581 0.0079 0.8275; neighbours 6 O at 2.30–2.51 Å
Na ×4 at 0.3158 0.9720 0.1622; neighbours 6 O at 2.32–2.78 Å
Mg ×4 at 0.0078 0.0024 0.3562; neighbours 6 O at 1.93–2.35 Å
Mg ×4 at 0.6620 0.0058 0.6854; neighbours 6 O at 1.91–2.27 Å
Mg ×4 at 0.3350 0.0078 0.0205; neighbours 6 O at 1.92–2.15 Å
Ti ×4 at 0.4901 0.5138 0.6477; neighbours 6 O at 1.77–2.15 Å
Ti ×4 at 0.6723 0.9923 0.9773; neighbours 6 O at 1.78–2.10 Å
Ti ×4 at 0.3443 0.9968 0.3136; neighbours 6 O at 1.74–2.20 Å
Si ×4 at 0.5044 0.2018 0.2567; neighbours 4 O at 1.56–1.71 Å
Si ×4 at 0.8096 0.1601 0.5904; neighbours 4 O at 1.56–1.70 Å
Si ×4 at 0.4856 0.1553 0.9255; neighbours 4 O at 1.56–1.75 Å
S ×4 at 0.3580 0.6483 0.2513; neighbours 4 O at 1.43–1.50 Å
S ×4 at 0.1465 0.1349 0.2515; neighbours 4 O at 1.44–1.49 Å
S ×4 at 0.6658 0.7159 0.5831; neighbours 4 O at 1.44–1.50 Å
S ×4 at 0.5237 0.1695 0.5759; neighbours 4 O at 1.46–1.50 Å
S ×4 at 0.3258 0.7135 0.9150; neighbours 4 O at 1.43–1.49 Å
S ×4 at 0.1924 0.1504 0.9176; neighbours 4 O at 1.43–1.51 Å
O ×4 at 0.5075 0.2994 0.3177; neighbours 1 Si at 1.57 Å, 1 Mg at 1.95 Å, 1 Na at 2.26 Å
O ×4 at 0.4125 0.5979 0.3024; neighbours 1 S at 1.43 Å, 1 Mg at 2.01 Å
O ×4 at 0.1053 0.0957 0.3088; neighbours 1 S at 1.44 Å, 1 Mg at 1.98 Å
O ×4 at 0.4807 0.6768 0.6963; neighbours 1 Si at 1.71 Å, 1 Ti at 1.77 Å, 2 Na at 2.68–2.83 Å
O ×4 at 0.0963 0.9237 0.6973; neighbours 1 S at 1.48 Å, 1 Ti at 2.06 Å
O ×4 at 0.4051 0.3755 0.6916; neighbours 1 S at 1.50 Å, 1 Ti at 2.01 Å
O ×4 at 0.6823 0.8032 0.6388; neighbours 1 S at 1.44 Å, 1 Mg at 2.06 Å
O ×4 at 0.5640 0.0753 0.6245; neighbours 1 S at 1.46 Å, 1 Mg at 2.05 Å, 1 Na at 2.49 Å
O ×4 at 0.7591 0.1131 0.6498; neighbours 1 Si at 1.56 Å, 1 Mg at 1.91 Å, 1 Na at 2.23 Å
O ×4 at 0.6515 0.1800 0.0287; neighbours 1 S at 1.50 Å, 1 Ti at 2.00 Å, 1 Na at 2.84 Å
O ×4 at 0.7547 0.9136 0.0281; neighbours 1 Si at 1.69 Å, 1 Ti at 1.78 Å
O ×4 at 0.5699 0.8627 0.0165; neighbours 1 S at 1.50 Å, 1 Ti at 2.10 Å, 1 Na at 2.45 Å
O ×4 at 0.3171 0.8261 0.9631; neighbours 1 S at 1.43 Å, 1 Mg at 2.03 Å
O ×4 at 0.2402 0.1161 0.9737; neighbours 1 S at 1.43 Å, 1 Mg at 1.98 Å
O ×4 at 0.4384 0.1034 0.9863; neighbours 1 Si at 1.57 Å, 1 Mg at 1.92 Å, 1 Na at 2.26 Å
O ×4 at 0.3174 0.2110 0.3532; neighbours 1 S at 1.49 Å, 1 Ti at 2.09 Å, 1 Na at 2.58 Å
O ×4 at 0.4256 0.9333 0.3655; neighbours 1 Ti at 1.74 Å, 1 Si at 1.75 Å, 1 Na at 2.70 Å
O ×4 at 0.2392 0.8986 0.3619; neighbours 1 S at 1.47 Å, 1 Ti at 2.09 Å
O ×4 at 0.4101 0.3685 0.4208; neighbours 1 S at 1.46 Å, 2 Na at 2.30–2.46 Å, 1 Mg at 2.35 Å
O ×4 at 0.4941 0.6675 0.4150; neighbours 1 Si at 1.56 Å, 1 Mg at 1.93 Å, 1 Na at 2.24 Å
O ×4 at 0.1027 0.9136 0.4197; neighbours 1 S at 1.46 Å, 1 Mg at 2.11 Å, 2 Na at 2.43–2.49 Å
O ×4 at 0.5791 0.6327 0.5878; neighbours 1 S at 1.50 Å, 1 Ti at 2.15 Å, 2 Na at 2.35–2.50 Å
O ×4 at 0.5328 0.3358 0.5870; neighbours 1 S at 1.47 Å, 1 Ti at 2.14 Å, 1 Na at 2.52 Å
O ×4 at 0.9085 0.0650 0.5894; neighbours 1 Si at 1.70 Å, 1 Ti at 1.80 Å, 2 Na at 2.46–2.69 Å
O ×4 at 0.5843 0.9067 0.7430; neighbours 1 Si at 1.56 Å, 1 Mg at 1.93 Å, 1 Na at 2.30 Å
O ×4 at 0.6564 0.1976 0.7479; neighbours 1 S at 1.47 Å, 1 Mg at 2.15 Å, 2 Na at 2.38–2.41 Å
O ×4 at 0.7735 0.9328 0.7513; neighbours 1 S at 1.46 Å, 1 Mg at 2.27 Å, 2 Na at 2.34–2.50 Å
O ×4 at 0.7518 0.1008 0.9171; neighbours 1 S at 1.48 Å, 1 Ti at 2.02 Å, 1 Na at 2.51 Å
O ×4 at 0.6812 0.8227 0.9128; neighbours 1 S at 1.51 Å, 1 Ti at 2.04 Å, 2 Na at 2.47–2.50 Å
O ×4 at 0.5802 0.0596 0.9211; neighbours 1 Si at 1.65 Å, 1 Ti at 1.92 Å, 2 Na at 2.30–2.40 Å
O ×4 at 0.2367 0.8920 0.0726; neighbours 1 S at 1.44 Å, 1 Mg at 2.13 Å, 1 Na at 2.36 Å
O ×4 at 0.3335 0.1621 0.0881; neighbours 1 Si at 1.59 Å, 1 Mg at 1.98 Å, 2 Na at 2.25–2.32 Å
O ×4 at 0.4296 0.8697 0.0712; neighbours 1 S at 1.46 Å, 1 Mg at 2.15 Å, 2 Na at 2.61–2.78 Å
O ×4 at 0.4090 0.1005 0.2568; neighbours 1 Si at 1.69 Å, 1 Ti at 1.82 Å, 2 Na at 2.32–2.70 Å
O ×4 at 0.3413 0.8166 0.2541; neighbours 1 S at 1.49 Å, 1 Ti at 2.03 Å, 1 Na at 2.43 Å
O ×4 at 0.2370 0.0659 0.2490; neighbours 1 S at 1.49 Å, 1 Ti at 2.20 Å, 2 Na at 2.38–2.44 Å
Volume 235.9 Å³ per formula unit, formation energy -1046 kcal/mol